# Relaxed crystal structures (computed, ±0.03 eV per atom)

NaVWO6
Space group Cm (No. 8), 18 atoms in the conventional cell
Cell: a = 9.349 Å, b = 3.685 Å, c = 7.159 Å, β = 111.94 °
Na ×2 at 0.0031 0.0000 0.0101; neighbours 6 O at 2.30–2.42 Å
V ×2 at 0.3150 0.5000 0.3591; neighbours 6 O at 1.62–2.44 Å
W ×2 at 0.1812 0.0000 0.6288; neighbours 6 O at 1.73–2.30 Å
O ×2 at 0.1819 0.5000 0.1360; neighbours 1 V at 1.62 Å, 2 Na at 2.42 Å
O ×2 at 0.3305 0.0000 0.8617; neighbours 1 W at 1.73 Å, 2 Na at 2.42 Å
O ×2 at 0.3016 0.0000 0.4351; neighbours 2 V at 1.94 Å, 1 W at 2.09 Å
O ×2 at 0.1875 0.5000 0.5547; neighbours 2 W at 1.92 Å, 1 V at 2.15 Å
O ×2 at 0.4810 0.5000 0.3199; neighbours 1 V at 1.68 Å, 1 W at 2.30 Å, 1 Na at 2.30 Å
O ×2 at 0.0183 0.0000 0.6946; neighbours 1 W at 1.75 Å, 1 Na at 2.32 Å, 1 V at 2.44 Å
Volume 114.4 Å³ per formula unit, formation energy -20.93 eV per formula unit

---

Sm2MoO6
Space group C2/c (No. 15), 72 atoms in the conventional cell
Cell: a = 16.505 Å, b = 11.192 Å, c = 5.432 Å, β = 108.04 °
Sm ×8 at 0.6705 0.6169 0.3840; neighbours 8 O at 2.22–2.69 Å
Sm ×4 at 0.0000 0.8893 0.2500; neighbours 8 O at 2.28–2.76 Å
Sm ×4 at 0.0000 0.3663 0.2500; neighbours 8 O at 2.25–2.50 Å
Mo ×8 at 0.1539 0.6433 0.4393; neighbours 5 O at 1.78–2.19 Å
O ×8 at 0.1056 0.7216 0.1376; neighbours 1 Mo at 1.81 Å, 3 Sm at 2.48–2.76 Å
O ×8 at 0.2285 0.7042 0.7342; neighbours 1 Mo at 1.82 Å, 2 Sm at 2.43–2.46 Å
O ×8 at 0.2323 0.5529 0.3628; neighbours 1 Mo at 1.79 Å, 2 Sm at 2.49–2.59 Å
O ×8 at 0.5921 0.4842 0.0788; neighbours 4 Sm at 2.22–2.41 Å
O ×8 at 0.0742 0.2372 0.0855; neighbours 1 Mo at 2.19 Å, 3 Sm at 2.25–2.33 Å
O ×8 at 0.0806 0.4651 0.9852; neighbours 1 Mo at 1.78 Å, 2 Sm at 2.43–2.50 Å
Volume 119.3 Å³ per formula unit, formation energy -28.23 eV per formula unit

---

PbBiBO4
Space group P2_1/c (No. 14), 28 atoms in the conventional cell
Cell: a = 7.217 Å, b = 7.545 Å, c = 10.344 Å, β = 132.13 °
Bi ×4 at 0.3232 0.9997 0.6564; neighbours 6 O at 2.13–2.69 Å
B ×4 at 0.5000 0.2274 0.9859; neighbours 3 O at 1.37–1.39 Å
Pb ×4 at 0.0056 0.8892 0.1818; neighbours 5 O at 2.28–2.79 Å
O ×4 at 0.0048 0.8960 0.6041; neighbours 2 Bi at 2.13–2.22 Å, 2 Pb at 2.30–2.79 Å
O ×4 at 0.2800 0.7820 0.4669; neighbours 1 B at 1.37 Å, 1 Pb at 2.33 Å, 1 Bi at 2.41 Å
O ×4 at 0.7104 0.6990 0.6892; neighbours 1 B at 1.39 Å, 1 Pb at 2.28 Å, 1 Bi at 2.32 Å
O ×4 at 0.4738 0.2950 0.6039; neighbours 1 B at 1.37 Å, 2 Bi at 2.41–2.69 Å, 1 Pb at 2.74 Å
Volume 104.4 Å³ per formula unit, formation energy -12.29 eV per formula unit

---

Mg2Zr14O5
Space group R3m (No. 160), 63 atoms in the conventional cell
Cell: a = 3.208 Å, c = 134.697 Å
Mg ×3 at 0.6667 0.3333 0.0253; neighbours 6 Zr at 3.15–3.24 Å, 6 Mg at 3.21 Å
Mg ×3 at 0.3333 0.6667 0.2230; neighbours 6 Mg at 3.21 Å, 6 Zr at 3.22–3.24 Å
Zr ×3 at 0.0000 0.0000 0.0064; neighbours 3 O at 2.18 Å, 3 Mg at 3.15 Å
Zr ×3 at 0.0000 0.0000 0.0690; neighbours 3 O at 2.21 Å, 3 Zr at 3.15 Å
Zr ×3 at 0.3333 0.6667 0.0450; neighbours 1 O at 2.02 Å, 6 Zr at 3.21 Å, 3 Mg at 3.24 Å
Zr ×3 at 0.3333 0.6667 0.1075; neighbours 12 Zr at 3.18–3.22 Å
Zr ×3 at 0.6667 0.3333 0.0879; neighbours 12 Zr at 3.15–3.22 Å
Zr ×3 at 0.0000 0.0000 0.1267; neighbours 12 Zr at 3.18–3.21 Å
Zr ×3 at 0.6667 0.3333 0.1460; neighbours 12 Zr at 3.19–3.21 Å
Zr ×3 at 0.0000 0.0000 0.1846; neighbours 12 Zr at 3.13–3.21 Å
Zr ×3 at 0.3333 0.6667 0.1652; neighbours 12 Zr at 3.19–3.21 Å
Zr ×3 at 0.6667 0.3333 0.2033; neighbours 9 Zr at 3.13–3.21 Å, 3 Mg at 3.24 Å
Zr ×3 at 0.6667 0.3333 0.2672; neighbours 4 O at 2.01–2.26 Å
Zr ×3 at 0.0000 0.0000 0.2426; neighbours 1 O at 2.02 Å, 6 Zr at 3.21 Å, 3 Mg at 3.22 Å
Zr ×3 at 0.3333 0.6667 0.2917; neighbours 4 O at 2.02–2.25 Å
Zr ×3 at 0.0000 0.0000 0.3162; neighbours 4 O at 2.01–2.25 Å
O ×3 at 0.3333 0.6667 0.0600; neighbours 4 Zr at 2.02–2.21 Å
O ×3 at 0.0000 0.0000 0.2576; neighbours 4 Zr at 2.02–2.26 Å
O ×3 at 0.6667 0.3333 0.2821; neighbours 4 Zr at 2.01–2.25 Å
O ×3 at 0.3333 0.6667 0.3067; neighbours 4 Zr at 2.02–2.25 Å
O ×3 at 0.0000 0.0000 0.3311; neighbours 4 Zr at 2.01–2.18 Å
Volume 400.1 Å³ per formula unit, formation energy -24.35 eV per formula unit

# Relaxed crystal structures (±0.03 eV/atom)

### TiO2
Space group Pnma (No. 62), 24 atoms in the conventional cell
Cell: a = 9.642 Å, b = 2.988 Å, c = 9.299 Å
Ti ×4; neighbours 6 O at 1.79–2.06 Å
Ti ×4; neighbours 6 O at 1.82–2.12 Å
O ×4; neighbours 4 Ti at 2.00–2.06 Å
O ×4; neighbours 3 Ti at 1.92–1.98 Å
O ×4; neighbours 3 Ti at 1.79–2.12 Å
O ×4; neighbours 2 Ti at 1.82 Å
Volume 33.5 Å³ per formula unit, formation energy -3.193 eV/atom

---

### Li2CuMnP2O8
Space group P2_1/m (No. 11), 28 atoms in the conventional cell
Cell: a = 4.691 Å, b = 6.073 Å, c = 10.070 Å, β = 92.00 °
Li ×2; neighbours 6 O at 2.08–2.30 Å
Li ×2; neighbours 6 O at 2.11–2.16 Å
Mn ×2; neighbours 6 O at 2.09–2.24 Å
Cu ×2; neighbours 6 O at 1.94–2.35 Å
P ×2; neighbours 4 O at 1.54 Å
P ×2; neighbours 4 O at 1.52–1.55 Å
O ×2; neighbours 1 P at 1.54 Å, 2 Li at 2.10 Å, 1 Mn at 2.12 Å
O ×2; neighbours 1 P at 1.54 Å, 1 Cu at 1.99 Å, 2 Li at 2.30 Å
O ×4; neighbours 1 P at 1.54 Å, 1 Li at 2.08 Å, 1 Mn at 2.09 Å, 1 Cu at 2.35 Å
O ×4; neighbours 1 P at 1.55 Å, 1 Cu at 2.05 Å, 1 Li at 2.13 Å, 1 Mn at 2.24 Å
O ×2; neighbours 1 P at 1.52 Å, 2 Li at 2.11 Å, 1 Mn at 2.24 Å
O ×2; neighbours 1 P at 1.55 Å, 1 Cu at 1.94 Å, 2 Li at 2.16 Å
Volume 143.3 Å³ per formula unit, formation energy -2.366 eV/atom

---

### Ag4Mn3O8
Space group P3_121 (No. 152), 180 atoms in the conventional cell
Cell: a = 12.537 Å, c = 15.416 Å
Mn ×6; neighbours 6 O at 1.86–1.98 Å
Mn ×6; neighbours 6 O at 1.87–1.96 Å
Mn ×6; neighbours 6 O at 1.87–1.97 Å
Mn ×6; neighbours 6 O at 1.87–1.96 Å
Mn ×3; neighbours 6 O at 1.86–1.96 Å
Mn ×6; neighbours 6 O at 1.87–1.96 Å
Mn ×3; neighbours 6 O at 1.87–1.95 Å
Ag ×6; neighbours 4 O at 2.28–2.50 Å
Ag ×6; neighbours 3 O at 2.15–2.44 Å
Ag ×6; neighbours 4 O at 2.15–2.72 Å
Ag ×6; neighbours 4 O at 2.15–2.75 Å
Ag ×6; neighbours 2 O at 2.14 Å
Ag ×6; neighbours 3 O at 2.14–2.44 Å
Ag ×3; neighbours 4 O at 2.37 Å
Ag ×3; neighbours 4 O at 2.33–2.44 Å
Ag ×3; neighbours 2 O at 2.16 Å
Ag ×3; neighbours 2 O at 2.14 Å
O ×6; neighbours 2 Mn at 1.87–1.89 Å, 2 Ag at 2.15–2.38 Å
O ×6; neighbours 2 Mn at 1.87 Å, 1 Ag at 2.14 Å
O ×6; neighbours 3 Mn at 1.95–1.98 Å, 1 Ag at 2.47 Å
O ×6; neighbours 2 Mn at 1.87 Å, 2 Ag at 2.15–2.75 Å
O ×6; neighbours 3 Mn at 1.96 Å, 1 Ag at 2.44 Å
O ×6; neighbours 2 Mn at 1.88 Å, 2 Ag at 2.14–2.44 Å
O ×6; neighbours 2 Mn at 1.89 Å, 2 Ag at 2.16 Å
O ×6; neighbours 2 Mn at 1.86–1.88 Å, 2 Ag at 2.15–2.46 Å
O ×6; neighbours 2 Mn at 1.88–1.90 Å, 2 Ag at 2.14–2.37 Å
O ×6; neighbours 2 Mn at 1.88 Å, 2 Ag at 2.14–2.50 Å
O ×6; neighbours 3 Mn at 1.94–1.97 Å, 1 Ag at 2.44 Å
O ×6; neighbours 2 Mn at 1.86 Å, 1 Ag at 2.28 Å
O ×6; neighbours 2 Mn at 1.87 Å, 2 Ag at 2.16–2.72 Å
O ×6; neighbours 2 Mn at 1.87–1.89 Å, 2 Ag at 2.15–2.37 Å
O ×6; neighbours 3 Mn at 1.96 Å, 1 Ag at 2.44 Å
O ×6; neighbours 2 Mn at 1.87–1.89 Å, 2 Ag at 2.15–2.33 Å
Volume 174.9 Å³ per formula unit, formation energy -1.198 eV/atom

---

### Ho2Mo3O12
Space group P-42_1m (No. 113), 34 atoms in the conventional cell
Cell: a = 7.320 Å, c = 10.521 Å
Ho ×4; neighbours 7 O at 2.23–2.37 Å
Mo ×4; neighbours 4 O at 1.75–1.80 Å
Mo ×2; neighbours 4 O at 1.76 Å
O ×8; neighbours 1 Mo at 1.75 Å, 1 Ho at 2.31 Å
O ×8; neighbours 1 Mo at 1.76 Å, 1 Ho at 2.23 Å
O ×4; neighbours 1 Mo at 1.80 Å, 2 Ho at 2.37 Å
O ×4; neighbours 1 Mo at 1.75 Å, 1 Ho at 2.29 Å
Volume 281.8 Å³ per formula unit, formation energy -2.629 eV/atom

# Ternary oxides from BaO and oxides of group 3 (±3 kcal/mol)

| element | reaction | reaction energy per formula unit formed (kcal/mol) |
| --- | --- | --- |
| Sc | Sc2O3 + BaO -> BaSc2O4 | -8 |
| Y | Y2O3 + BaO -> BaY2O4 | -6 |
| La | La2O3 + BaO -> BaLa2O4 | -1 |

# Average Mg voltages between lowest structures, 0 K (±0.13 V)

| composition without Mg | step | Mg per unit of it | voltage against Mg metal (V) |
| --- | --- | --- | --- |
| Cu3V2O8 | Cu3V2O8 to MgCu3V2O8 | 0 to 1 | 2.48 |
| Eu2WO6 | Eu2WO6 to MgEu2WO6 | 0 to 1 | 1.41 |
| FeO2 | MgFe2O4 to MgFeO2 | 0.5 to 1 | 1.53 |
| FePO4 | FePO4 to MgFe4P4O16 | 0 to 0.25 | 2.35 |
| FePO4 | MgFe4P4O16 to MgFe2P2O8 | 0.25 to 0.5 | 2.29 |

# Ternary oxides from Sm2O3 and oxides of the alkali metals (±6 kJ/mol)

element  reaction                 energy per formula unit of product (kJ/mol)
Li       Li2O + Sm2O3 = 2 LiSmO2  2
Na       Na2O + Sm2O3 = 2 NaSmO2  -42
K        K2O + Sm2O3 = 2 KSmO2    -62
Rb       Rb2O + Sm2O3 = 2 RbSmO2  -59
Cs       Cs2O + Sm2O3 = 2 CsSmO2  -40

# Ternary oxides from Ag2O and oxides of group 14 (±0.1 eV)

- C: reaction CO2 + Ag2O → Ag2CO3, energy per formula unit of product -0.52 eV
- Si: reaction SiO2 + Ag2O → Ag2SiO3, energy per formula unit of product -0.01 eV
- Ge: reaction GeO2 + Ag2O → Ag2GeO3, energy per formula unit of product 0.00 eV
- Sn: reaction SnO2 + Ag2O → Ag2SnO3, energy per formula unit of product -0.01 eV

# Relaxed crystal structures (±0.03 eV/atom)

Li5Mn6B6O18
Space group Pm (No. 6), 70 atoms in the conventional cell
Cell: a = 8.072 Å, b = 12.427 Å, c = 8.129 Å, β = 119.38 °
Li ×1 at 0.0155 0.5000 0.3014
Li ×2 at 0.0122 0.7439 0.2974
Li ×1 at 0.6970 0.0000 0.7146
Li ×2 at 0.7037 0.7506 0.7226
Li ×1 at 0.2863 0.5000 0.9828
Li ×2 at 0.2861 0.7505 0.9816
Li ×1 at 0.2820 0.0000 0.9726
Mn ×2 at 0.6387 0.3749 0.9982
Mn ×2 at 0.6599 0.8781 0.0211
Mn ×2 at 0.9797 0.3761 0.6418
Mn ×2 at 0.9846 0.8772 0.6195
Mn ×2 at 0.3524 0.8773 0.3560
Mn ×2 at 0.3912 0.3791 0.3773
B ×2 at 0.0002 0.8691 0.9903
B ×2 at 0.0189 0.3721 0.0154
B ×2 at 0.3286 0.2568 0.6634
B ×1 at 0.3387 0.0000 0.6765
B ×1 at 0.3182 0.5000 0.6562
B ×2 at 0.6639 0.7426 0.3361
B ×1 at 0.6640 0.5000 0.3318
B ×1 at 0.6574 0.0000 0.3318
O ×2 at 0.1035 0.6193 0.2108
O ×2 at 0.0752 0.1450 0.1805
O ×1 at 0.7325 0.5000 0.2084
O ×1 at 0.7419 0.0000 0.2228
O ×2 at 0.7399 0.7470 0.2190
O ×1 at 0.3948 0.5000 0.5323
O ×2 at 0.4184 0.2663 0.5523
O ×1 at 0.4182 0.0000 0.5593
O ×2 at 0.8052 0.8770 0.8742
O ×2 at 0.8276 0.3588 0.9074
O ×2 at 0.1352 0.2554 0.5759
O ×1 at 0.1473 0.0000 0.6030
O ×1 at 0.1265 0.5000 0.5773
O ×1 at 0.4613 0.5000 0.2585
O ×2 at 0.4660 0.7289 0.2573
O ×1 at 0.4593 0.0000 0.2491
O ×1 at 0.7715 0.5000 0.5209
O ×2 at 0.7728 0.7491 0.5278
O ×1 at 0.7684 0.0000 0.5256
O ×1 at 0.4365 0.5000 0.8460
O ×1 at 0.4566 0.0000 0.8685
O ×2 at 0.4417 0.2486 0.8544
O ×2 at 0.1310 0.3760 0.9300
O ×2 at 0.1184 0.8729 0.9118
Volume 355.3 Å³ per formula unit, formation energy -2.439 eV/atom

---

CaSb4O8
Space group P1 (No. 1), 13 atoms in the conventional cell
Cell: a = 6.032 Å, b = 7.010 Å, c = 7.211 Å, α = 70.23 °, β = 67.44 °, γ = 84.54 °
Ca ×1 at 0.4725 0.4411 0.1848
Sb ×1 at 0.9801 0.0948 0.3950
Sb ×1 at 0.9388 0.5054 0.6097
Sb ×1 at 0.0275 0.4686 0.0053
Sb ×1 at 0.0260 0.9111 0.9747
O ×1 at 0.2120 0.6573 0.0493
O ×1 at 0.8865 0.9220 0.2576
O ×1 at 0.8127 0.3394 0.9217
O ×1 at 0.7993 0.6974 0.0124
O ×1 at 0.1897 0.5751 0.6962
O ×1 at 0.7901 0.3267 0.3037
O ×1 at 0.2264 0.2455 0.1047
O ×1 at 0.1383 0.3157 0.4848
Volume 264.7 Å³ per formula unit, formation energy -1.690 eV/atom

# Relaxed crystal structures (±5 kJ/mol per atom)

### Sm2U2Se3O4
Space group Pbam (No. 55), 22 atoms in the conventional cell
Cell: a = 6.979 Å, b = 14.828 Å, c = 3.975 Å
Sm ×4 at 0.7095 0.6524 0.0000; neighbours 3 O at 2.31–2.41 Å, 5 Se at 3.03–3.08 Å
U ×4 at 0.7936 0.9218 0.5000; neighbours 4 O at 2.16–2.41 Å, 4 Se at 2.95–3.30 Å
Se ×4 at 0.5024 0.7775 0.5000; neighbours 2 U at 2.95–3.30 Å, 4 Sm at 3.03–3.08 Å
Se ×2 at 0.5000 0.0000 0.0000; neighbours 2 Sm at 3.04 Å, 4 U at 3.08 Å
O ×4 at 0.8894 0.8881 0.0000; neighbours 2 U at 2.16 Å, 1 Sm at 2.31 Å
O ×4 at 0.6377 0.5675 0.5000; neighbours 2 U at 2.21–2.41 Å, 2 Sm at 2.41 Å
Volume 205.7 Å³ per formula unit, formation energy -3242 kJ/mol

### CaAl2H4Si4O14
Space group C2/m (No. 12), 100 atoms in the conventional cell
Cell: a = 14.608 Å, b = 12.974 Å, c = 7.382 Å, β = 110.13 °
Ca ×4 at 0.7363 0.5000 0.7750; neighbours 6 O at 2.35–2.49 Å
Al ×8 at 0.8696 0.3085 0.7682; neighbours 4 O at 1.71–1.77 Å
Si ×8 at 0.7618 0.3828 0.3506; neighbours 4 O at 1.58–1.63 Å
Si ×8 at 0.9212 0.3827 0.1851; neighbours 4 O at 1.60–1.62 Å
H ×8 at 0.0580 0.8206 0.7270; neighbours 1 O at 0.99 Å
H ×8 at 0.4658 0.4714 0.7836; neighbours 1 H at 0.74 Å
O ×4 at 0.7434 0.5000 0.2685; neighbours 2 Si at 1.62 Å
O ×8 at 0.7864 0.3829 0.5823; neighbours 1 Si at 1.62 Å, 1 Al at 1.77 Å, 1 Ca at 2.36 Å
O ×8 at 0.8544 0.3823 0.9578; neighbours 1 Si at 1.62 Å, 1 Al at 1.77 Å, 1 Ca at 2.35 Å
O ×8 at 0.8576 0.3398 0.3105; neighbours 2 Si at 1.62 Å
O ×8 at 0.8315 0.1836 0.7607; neighbours 1 Si at 1.58 Å, 1 Al at 1.71 Å
O ×4 at 0.9569 0.5000 0.2470; neighbours 2 Si at 1.62 Å
O ×8 at 0.0109 0.3054 0.2254; neighbours 1 Si at 1.60 Å, 1 Al at 1.73 Å
O ×8 at 0.0980 0.8768 0.7037; neighbours 1 H at 0.99 Å, 1 Ca at 2.49 Å
Volume 328.4 Å³ per formula unit, formation energy -6078 kJ/mol

### LaTmO3
Space group Pnma (No. 62), 20 atoms in the conventional cell
Cell: a = 6.037 Å, b = 8.404 Å, c = 5.827 Å
La ×4 at 0.0514 0.2500 0.9845; neighbours 8 O at 2.37–3.05 Å
Tm ×4 at 0.5000 0.0000 0.0000; neighbours 6 O at 2.21–2.25 Å
O ×8 at 0.6966 0.5660 0.3054; neighbours 2 Tm at 2.21 Å, 3 La at 2.39–3.05 Å
O ×4 at 0.4448 0.2500 0.1237; neighbours 2 Tm at 2.25 Å, 2 La at 2.37–2.51 Å
Volume 73.9 Å³ per formula unit, formation energy -1856 kJ/mol